Crystal structures of VRu2Sn (computed, ±0.6 kcal/mol)

a) P4/mmm, 59.2 Å³ per formula unit, relative energy 6.8 kcal/mol
   V: 8 Ru at 2.68 Å, 4 Sn at 3.08 Å, 2 V at 3.12 Å
   Sn: 8 Ru at 2.68 Å, 4 V at 3.08 Å, 2 Sn at 3.12 Å
   Ru: 4 Sn at 2.68 Å, 4 V at 2.68 Å, 6 Ru at 3.08–3.12 Å
b) Fm-3m, 59.0 Å³ per formula unit, relative energy 0.0 kcal/mol
   V: 8 Ru at 2.68 Å, 6 Sn at 3.09 Å
   Sn: 8 Ru at 2.68 Å, 6 V at 3.09 Å
   Ru: 4 Sn at 2.68 Å, 4 V at 2.68 Å, 6 Ru at 3.09 Å

Crystal structures of VRu3

A) P6_3/mmc, 53.6 Å³ per formula unit, energy above the lowest 0.0 kcal/mol; a = 5.403 Å, c = 4.244 Å
   V (0.333, 0.667, 0.750): 12 Ru at 2.62–2.70 Å, 6 V at 3.77 Å
   Ru (0.169, 0.338, 0.250): 4 V at 2.62–2.70 Å, 8 Ru at 2.65–2.74 Å

B) P-6m2, 54.0 Å³ per formula unit, energy above the lowest 9.0 kcal/mol; a = 2.695 Å, c = 8.590 Å
   V (0.000, 0.000, 0.000): 6 Ru at 2.67 Å, 6 V at 2.70 Å
   Ru (0.000, 0.000, 0.500): 12 Ru at 2.64–2.70 Å
   Ru (0.333, 0.667, 0.252): 9 Ru at 2.64–2.70 Å, 3 V at 2.67 Å

Crystal structures of VS (±7 meV/atom)

1) P6_3/mmc, 30.8 Å³ per formula unit, relative energy 43 meV/atom; a = 3.507 Å, c = 5.788 Å
   V (0.000, 0.000, 0.500): 6 S at 2.49 Å
   S (0.667, 0.333, 0.750): 6 V at 2.49 Å

2) P6_3/mmc, 28.4 Å³ per formula unit, relative energy 354 meV/atom; a = 3.203 Å, c = 6.391 Å
   V (0.667, 0.333, 0.750): 6 S at 2.44 Å
   S (0.000, 0.000, 0.500): 6 V at 2.44 Å

3) Pnma, 27.5 Å³ per formula unit, relative energy 0 meV/atom; a = 5.839 Å, b = 3.256 Å, c = 5.777 Å
   V (0.989, 0.750, 0.799): 6 S at 2.35–2.50 Å, 2 V at 2.83 Å
   S (0.719, 0.250, 0.922): 6 V at 2.35–2.50 Å